# Relaxed crystal structure (calculated, ±5 kJ/mol per atom)

Ti2MnRe
Space group Fm-3m (No. 225), 16 atoms in the conventional cell
Cell: a = 6.148 Å
Ti ×8 at 0.2500 0.7500 0.2500; neighbours 4 Mn at 2.66 Å, 4 Re at 2.66 Å, 6 Ti at 3.07 Å
Mn ×4 at 0.0000 0.0000 0.0000; neighbours 8 Ti at 2.66 Å, 6 Re at 3.07 Å
Re ×4 at 0.0000 0.5000 0.0000; neighbours 8 Ti at 2.66 Å, 6 Mn at 3.07 Å
Volume 58.1 Å³ per formula unit, formation energy -92 kJ/mol